# Crystal structures (computed, ±5 kJ/mol per atom)

### LuFe2B2
Space group I4/mmm (No. 139), 10 atoms in the conventional cell
Cell: a = 3.463 Å, c = 9.262 Å
Lu ×2; neighbours 8 B at 2.63 Å, 8 Fe at 2.89 Å, 4 Lu at 3.46 Å
Fe ×4; neighbours 4 B at 2.19 Å, 8 Fe at 2.45–3.46 Å, 4 Lu at 2.89 Å
B ×4; neighbours 1 B at 1.94 Å, 4 Fe at 2.19 Å, 4 Lu at 2.63 Å
Volume 55.6 Å³ per formula unit, formation energy −211 kJ/mol

### LuFeB4
Space group Pbam (No. 55), 24 atoms in the conventional cell
Cell: a = 5.823 Å, b = 11.255 Å, c = 3.321 Å
Lu ×4; neighbours 14 B at 2.53–2.66 Å, 4 Fe at 2.94–3.03 Å, 5 Lu at 3.32–3.69 Å
Fe ×4; neighbours 10 B at 2.17–2.26 Å, 3 Fe at 2.54–3.32 Å, 4 Lu at 2.94–3.03 Å
B ×4; neighbours 3 B at 1.78–1.80 Å, 2 Fe at 2.17 Å, 4 Lu at 2.62–2.66 Å
B ×4; neighbours 3 B at 1.70–1.78 Å, 2 Fe at 2.22 Å, 4 Lu at 2.63 Å
B ×4; neighbours 3 B at 1.68–1.71 Å, 4 Fe at 2.25 Å, 2 Lu at 2.53 Å
B ×4; neighbours 3 B at 1.71–1.80 Å, 2 Fe at 2.22 Å, 4 Lu at 2.59–2.66 Å
Volume 54.4 Å³ per formula unit, formation energy −381 kJ/mol

### LuFe4B
Space group P6/mmm (No. 191), 12 atoms in the conventional cell
Cell: a = 5.022 Å, c = 7.028 Å
Lu ×1; neighbours 18 Fe at 2.90–3.21 Å, 2 Lu at 3.51 Å
Lu ×1; neighbours 6 B at 2.90 Å, 12 Fe at 2.93 Å, 2 Lu at 3.51 Å
Fe ×2; neighbours 9 Fe at 2.47–2.90 Å, 3 Lu at 2.90 Å
Fe ×6; neighbours 2 B at 2.09 Å, 7 Fe at 2.47–3.02 Å, 4 Lu at 2.93–3.21 Å
B ×2; neighbours 6 Fe at 2.09 Å, 3 Lu at 2.90 Å
Volume 76.8 Å³ per formula unit, formation energy −111 kJ/mol

### Mg14FeB
Space group P-6m2 (No. 187), 16 atoms in the conventional cell
Cell: a = 6.184 Å, c = 9.738 Å
Mg ×3; neighbours 10 Mg at 3.02–3.12 Å, 2 Fe at 3.09 Å
Mg ×3; neighbours 10 Mg at 3.00–3.13 Å
Mg ×6; neighbours 10 Mg at 2.94–3.25 Å, 1 Fe at 3.02 Å
Mg ×2; neighbours 12 Mg at 3.02–3.09 Å
Fe ×1; neighbours 12 Mg at 3.02–3.09 Å
B ×1
Volume 322.5 Å³ per formula unit, formation energy 366 kJ/mol

---

# Crystal structures (±0.7 kcal/mol per atom)

MgFe2B2O6
Space group P1 (No. 1), 11 atoms in the conventional cell
Cell: a = 4.884 Å, b = 4.975 Å, c = 5.727 Å, α = 65.22 °, β = 77.90 °, γ = 60.76 °
Mg ×1 at 0.2756 0.3698 0.7467; neighbours 5 O at 2.00–2.15 Å
Fe ×1 at 0.8985 0.1943 0.4612; neighbours 6 O at 2.06–2.28 Å
Fe ×1 at 0.9919 0.8316 0.0339; neighbours 6 O at 1.90–2.52 Å
B ×1 at 0.6116 0.7071 0.7397; neighbours 3 O at 1.38 Å
B ×1 at 0.4341 0.2729 0.2589; neighbours 3 O at 1.36–1.39 Å
O ×1 at 0.3010 0.7770 0.7264; neighbours 1 B at 1.39 Å, 1 Mg at 2.04 Å, 2 Fe at 2.08–2.26 Å
O ×1 at 0.7338 0.0310 0.2710; neighbours 1 B at 1.36 Å, 2 Fe at 1.90–2.06 Å
O ×1 at 0.8515 0.4162 0.7191; neighbours 1 B at 1.38 Å, 1 Mg at 2.00 Å, 2 Fe at 2.11–2.52 Å
O ×1 at 0.6637 0.9282 0.7881; neighbours 1 B at 1.38 Å, 1 Mg at 2.04 Å, 2 Fe at 2.10–2.25 Å
O ×1 at 0.1885 0.3085 0.1446; neighbours 1 B at 1.39 Å, 2 Fe at 2.11–2.13 Å, 1 Mg at 2.15 Å
O ×1 at 0.3779 0.4993 0.3604; neighbours 1 B at 1.36 Å, 1 Mg at 2.05 Å, 2 Fe at 2.28–2.37 Å
Volume 110.2 Å³ per formula unit, formation energy −579 kcal/mol

MgFe2B2O6
Space group C2/m (No. 12), 22 atoms in the conventional cell
Cell: a = 8.692 Å, b = 5.346 Å, c = 5.406 Å, β = 105.24 °
Mg ×2 at 0.5000 0.0000 0.5000; neighbours 4 O at 1.99 Å
Fe ×2 at 0.0000 0.0000 0.5000; neighbours 6 O at 1.98–2.21 Å
Fe ×2 at 0.0000 0.0000 0.0000; neighbours 6 O at 2.09–2.15 Å
B ×4 at 0.3256 0.0000 0.7617; neighbours 3 O at 1.35–1.40 Å
O ×8 at 0.4038 0.7823 0.7172; neighbours 1 B at 1.40 Å, 1 Mg at 1.99 Å, 2 Fe at 2.15–2.21 Å
O ×4 at 0.1818 0.0000 0.8116; neighbours 1 B at 1.35 Å, 2 Fe at 1.98–2.09 Å
Volume 121.2 Å³ per formula unit, formation energy −536 kcal/mol